## Crystal structure (calculated, from a machine-learned potential, ±0.05 eV per atom)

GdCuSn
Space group P6_3mc (No. 186), 6 atoms in the conventional cell
Cell: a = 4.510 Å, c = 7.315 Å
Gd ×2 at 0.0000 0.0000 0.0009; neighbours 6 Cu at 2.94–3.46 Å, 6 Sn at 3.09–3.27 Å, 8 Gd at 3.66–4.51 Å
Cu ×2 at 0.3333 0.6667 0.8130; neighbours 4 Sn at 2.67–3.05 Å, 6 Gd at 2.94–3.46 Å
Sn ×2 at 0.6667 0.3333 0.7295; neighbours 4 Cu at 2.67–3.05 Å, 6 Gd at 3.09–3.27 Å
Volume 64.4 Å³ per formula unit, formation energy -2.16 eV per formula unit